## Mg5Er polymorphs (calculated, ±7 meV/atom)

1) C2/m, 144.4 Å³ per formula unit, relative energy 28 meV/atom; a = 11.811 Å, b = 3.688 Å, c = 6.961 Å, β = 107.7 °
   Er (0.500, 0.000, 0.500): 12 Mg at 3.20–3.67 Å, 2 Er at 3.69 Å
   Mg (0.826, 0.000, 0.671): 7 Mg at 3.08–3.38 Å, 3 Er at 3.24–3.67 Å
   Mg (0.672, 0.500, 0.843): 7 Mg at 3.03–3.38 Å, 2 Er at 3.20 Å
   Mg (0.500, 0.000, 0.000): 8 Mg at 3.16 Å, 2 Er at 3.48 Å

2) P-6m2, 145.2 Å³ per formula unit, relative energy 48 meV/atom; a = 3.259 Å, c = 15.789 Å
   Er (0.333, 0.667, 0.000): 6 Er at 3.26 Å, 6 Mg at 3.35 Å
   Mg (0.667, 0.333, 0.175): 9 Mg at 3.18–3.26 Å, 3 Er at 3.35 Å
   Mg (0.333, 0.667, 0.338): 12 Mg at 3.17–3.26 Å
   Mg (0.667, 0.333, 0.500): 12 Mg at 3.17–3.26 Å

3) Cmmm, 144.1 Å³ per formula unit, relative energy 0 meV/atom; a = 4.526 Å, b = 13.419 Å, c = 4.744 Å
   Er (0.000, 0.000, 0.000): 12 Mg at 3.25–3.28 Å, 2 Er at 4.53 Å
   Mg (0.000, 0.166, 0.500): 10 Mg at 3.18–3.28 Å, 2 Er at 3.26 Å
   Mg (0.500, 0.000, 0.500): 8 Mg at 3.18–3.33 Å, 4 Er at 3.28 Å
   Mg (0.500, 0.174, 0.000): 10 Mg at 3.04–3.33 Å, 2 Er at 3.25 Å


## Mg5Eu polymorphs (±4 kJ/mol)

a) P6_3/mmc, 163.4 Å³ per formula unit, relative energy 4.7 kJ/mol; a = 10.347 Å, c = 10.574 Å
   Eu (0.810, 0.620, 0.750): 14 Mg at 3.61–3.85 Å, 2 Eu at 4.45 Å
   Mg (0.000, 0.000, 0.000): 6 Mg at 3.06 Å
   Mg (0.667, 0.333, 0.998): 9 Mg at 2.99–3.21 Å, 3 Eu at 3.67 Å
   Mg (0.500, 0.000, 0.000): 8 Mg at 2.91–3.17 Å, 4 Eu at 3.85 Å
   Mg (0.432, 0.864, 0.750): 10 Mg at 2.91–3.20 Å, 2 Eu at 3.68 Å
   Mg (0.162, 0.325, 0.910): 9 Mg at 3.06–3.47 Å, 3 Eu at 3.61–3.63 Å

b) P6/mmm, 162.8 Å³ per formula unit, relative energy 0.0 kJ/mol; a = 6.128 Å, c = 5.006 Å
   Eu (0.000, 0.000, 0.500): 18 Mg at 3.54–3.96 Å
   Mg (0.500, 0.500, 0.000): 8 Mg at 3.06 Å, 4 Eu at 3.96 Å
   Mg (0.667, 0.333, 0.500): 6 Mg at 3.07 Å, 3 Eu at 3.54 Å


## Mg5Ga polymorphs (±0.9 kcal/mol)

a) P-62m, 127.7 Å³ per formula unit, energy above the lowest 0.1 kcal/mol
   Mg: 10 Mg at 3.06–3.16 Å, 2 Ga at 3.07 Å
   Mg: 9 Mg at 3.11–3.13 Å, 3 Ga at 3.13 Å
   Ga: 12 Mg at 3.07–3.13 Å
b) P-6m2, 129.4 Å³ per formula unit, energy above the lowest 1.3 kcal/mol
   Mg: 3 Ga at 2.90 Å, 9 Mg at 3.16 Å
   Mg: 12 Mg at 3.16 Å
   Mg: 12 Mg at 3.17 Å
   Ga: 6 Mg at 2.90 Å
c) R32, 127.8 Å³ per formula unit, energy above the lowest 0.0 kcal/mol
   Mg: 10 Mg at 3.09–3.16 Å, 2 Ga at 3.10 Å
   Mg: 9 Mg at 3.10–3.12 Å, 3 Ga at 3.12 Å
   Ga: 12 Mg at 3.10–3.12 Å
d) Cm, 128.2 Å³ per formula unit, energy above the lowest 0.2 kcal/mol
   Mg: 2 Ga at 3.02 Å, 10 Mg at 3.07–3.27 Å
   Mg: 9 Mg at 3.01–3.17 Å, 3 Ga at 3.04–3.18 Å
   Mg: 2 Ga at 2.99 Å, 10 Mg at 3.11–3.27 Å
   Mg: 11 Mg at 3.07–3.17 Å, 1 Ga at 3.11 Å
   Mg: 10 Mg at 3.01–3.22 Å, 2 Ga at 3.09 Å
   Ga: 10 Mg at 2.99–3.18 Å
e) Amm2, 127.8 Å³ per formula unit, energy above the lowest 0.2 kcal/mol
   Mg: 12 Mg at 3.11–3.19 Å
   Mg: 8 Mg at 3.03–3.19 Å, 4 Ga at 3.09 Å
   Mg: 10 Mg at 3.03–3.19 Å, 2 Ga at 3.07 Å
   Mg: 2 Ga at 3.01 Å, 10 Mg at 3.08–3.25 Å
   Mg: 2 Ga at 3.04 Å, 10 Mg at 3.08–3.25 Å
   Ga: 10 Mg at 3.01–3.09 Å


## Mg5Ge polymorphs (±4 kJ/mol)

a) Cm, 127.8 Å³ per formula unit, energy above the lowest 0.9 kJ/mol
   Mg: 10 Mg at 2.99–3.22 Å, 2 Ge at 3.12 Å
   Mg: 11 Mg at 3.05–3.19 Å, 1 Ge at 3.11 Å
   Mg: 2 Ge at 2.93 Å, 10 Mg at 3.12–3.33 Å
   Mg: 9 Mg at 2.99–3.19 Å, 3 Ge at 3.00–3.22 Å
   Mg: 2 Ge at 3.00 Å, 10 Mg at 3.07–3.33 Å
   Ge: 10 Mg at 2.93–3.22 Å

b) R32, 126.8 Å³ per formula unit, energy above the lowest 0.2 kJ/mol
   Mg: 10 Mg at 3.07–3.17 Å, 2 Ge at 3.09 Å
   Mg: 9 Mg at 3.09–3.13 Å, 3 Ge at 3.10 Å
   Ge: 12 Mg at 3.09 Å

c) F-43m, 134.2 Å³ per formula unit, energy above the lowest 100.9 kJ/mol
   Mg: 12 Mg at 3.37 Å
   Mg: 9 Mg at 2.87–3.37 Å

d) Amm2, 127.3 Å³ per formula unit, energy above the lowest 0.0 kJ/mol
   Mg: 8 Mg at 3.02–3.20 Å, 4 Ge at 3.09 Å
   Mg: 10 Mg at 3.02–3.20 Å, 2 Ge at 3.05 Å
   Mg: 12 Mg at 3.09–3.20 Å
   Mg: 2 Ge at 3.04 Å, 10 Mg at 3.07–3.26 Å
   Mg: 2 Ge at 2.97 Å, 10 Mg at 3.07–3.26 Å
   Ge: 10 Mg at 2.97–3.09 Å